Relaxed crystal structures (computed, ±3 kJ/mol per atom)

### Li10Mn3Cr5O16
Space group P1 (No. 1), 34 atoms in the conventional cell
Cell: a = 5.864 Å, b = 5.907 Å, c = 9.672 Å, α = 88.57 °, β = 89.62 °, γ = 60.30 °
Li ×1 at 0.8212 0.8000 0.9424; neighbours 6 O at 1.89–2.37 Å
Li ×1 at 0.3505 0.3237 0.2265; neighbours 6 O at 2.08–2.25 Å
Li ×1 at 0.6214 0.1905 0.4433; neighbours 6 O at 1.90–2.47 Å
Li ×1 at 0.6695 0.6691 0.7265; neighbours 6 O at 2.06–2.36 Å
Li ×1 at 0.2073 0.5991 0.4440; neighbours 6 O at 1.89–2.29 Å
Li ×1 at 0.4120 0.8076 0.9489; neighbours 6 O at 1.91–2.48 Å
Li ×1 at 0.2169 0.1771 0.4455; neighbours 6 O at 1.95–2.41 Å
Li ×1 at 0.8061 0.3996 0.9496; neighbours 5 O at 1.92–2.40 Å
Li ×1 at 0.0158 0.9724 0.5118; neighbours 4 O at 1.82–1.87 Å
Li ×1 at 0.0133 0.9872 0.0088; neighbours 4 O at 1.84–1.89 Å
Mn ×1 at 0.6722 0.1581 0.7112; neighbours 6 O at 1.93–2.24 Å
Mn ×1 at 0.8534 0.3154 0.2135; neighbours 6 O at 2.10–2.18 Å
Mn ×1 at 0.1729 0.1576 0.7144; neighbours 6 O at 2.09–2.21 Å
Cr ×1 at 0.1824 0.6444 0.7136; neighbours 6 O at 1.99–2.05 Å
Cr ×1 at 0.6806 0.6424 0.4697; neighbours 6 O at 2.01–2.05 Å
Cr ×1 at 0.3518 0.3185 0.9707; neighbours 6 O at 2.01–2.13 Å
Cr ×1 at 0.8480 0.8124 0.2133; neighbours 6 O at 1.99–2.06 Å
Cr ×1 at 0.3561 0.8128 0.2124; neighbours 6 O at 1.98–2.05 Å
O ×1 at 0.8586 0.7914 0.5896; neighbours 4 Li at 1.87–2.47 Å, 2 Cr at 2.04 Å, 1 Mn at 2.24 Å
O ×1 at 0.1818 0.6531 0.0966; neighbours 4 Li at 1.89–2.41 Å, 3 Cr at 2.05–2.13 Å
O ×1 at 0.5284 0.9593 0.3357; neighbours 3 Li at 1.96–2.12 Å, 3 Cr at 2.02–2.05 Å
O ×1 at 0.4902 0.4998 0.8437; neighbours 3 Li at 1.93–2.09 Å, 2 Cr at 2.00–2.02 Å, 1 Mn at 2.20 Å
O ×1 at 0.3505 0.8046 0.5881; neighbours 4 Li at 1.85–2.35 Å, 2 Cr at 2.04 Å, 1 Mn at 2.21 Å
O ×1 at 0.6824 0.1409 0.0872; neighbours 4 Li at 1.85–2.37 Å, 2 Cr at 2.02–2.06 Å, 1 Mn at 2.16 Å
O ×1 at 0.9961 0.5009 0.3428; neighbours 3 Li at 1.89–2.13 Å, 2 Cr at 2.01–2.03 Å, 1 Mn at 2.11 Å
O ×1 at 0.6762 0.6686 0.0952; neighbours 3 Li at 1.95–2.02 Å, 2 Cr at 1.99 Å, 1 Mn at 2.12 Å
O ×1 at 0.3603 0.3236 0.5972; neighbours 2 Mn at 1.93–2.11 Å, 3 Li at 2.00–2.10 Å, 1 Cr at 2.02 Å
O ×1 at 0.0331 0.4867 0.8446; neighbours 3 Li at 1.91–2.17 Å, 2 Cr at 1.99–2.02 Å, 1 Mn at 2.14 Å
O ×1 at 0.5140 0.5052 0.3396; neighbours 3 Li at 1.89–2.09 Å, 2 Cr at 1.98–2.01 Å, 1 Mn at 2.13 Å
O ×1 at 0.5121 0.0191 0.8402; neighbours 3 Li at 1.89–2.13 Å, 2 Mn at 1.95–2.12 Å, 1 Cr at 2.01 Å
O ×1 at 0.1985 0.1339 0.0824; neighbours 4 Li at 1.85–2.40 Å, 2 Cr at 2.02–2.05 Å, 1 Mn at 2.18 Å
O ×1 at 0.8326 0.3057 0.5815; neighbours 4 Li at 1.86–2.39 Å, 2 Mn at 1.99–2.16 Å, 1 Cr at 2.02 Å
O ×1 at 0.0286 0.9575 0.3239; neighbours 4 Li at 1.82–2.41 Å, 2 Cr at 1.99 Å, 1 Mn at 2.10 Å
O ×1 at 0.9932 0.9740 0.8193; neighbours 3 Li at 1.84–2.48 Å, 2 Mn at 1.94–2.09 Å, 1 Cr at 2.00 Å
Volume 290.9 Å³ per formula unit, formation energy -7229 kJ/mol

### LiVF4
Space group C2/c (No. 15), 24 atoms in the conventional cell
Cell: a = 11.671 Å, b = 5.032 Å, c = 5.394 Å, β = 91.33 °
Li ×4 at 0.0000 0.5129 0.7500; neighbours 4 F at 1.87 Å
V ×4 at 0.7500 0.7500 0.5000; neighbours 6 F at 1.91–1.98 Å
F ×8 at 0.7890 0.0562 0.3094; neighbours 2 V at 1.91–1.98 Å
F ×8 at 0.0950 0.6326 0.0109; neighbours 2 Li at 1.87 Å, 1 V at 1.91 Å
Volume 79.2 Å³ per formula unit, formation energy -1843 kJ/mol

### BiRe2O6
Space group C2/c (No. 15), 36 atoms in the conventional cell
Cell: a = 16.032 Å, b = 4.896 Å, c = 5.510 Å, β = 92.53 °
Re ×8 at 0.6809 0.2647 0.3882; neighbours 6 O at 1.92–2.01 Å, 1 Re at 2.49 Å
Bi ×4 at 0.0000 0.7260 0.7500; neighbours 6 O at 2.12–2.80 Å
O ×8 at 0.7160 0.0219 0.6683; neighbours 3 Re at 1.95–2.01 Å
O ×8 at 0.6383 0.5289 0.6098; neighbours 2 Re at 1.92 Å, 1 Bi at 2.80 Å
O ×8 at 0.5702 0.0954 0.4179; neighbours 1 Re at 1.97 Å, 2 Bi at 2.12–2.28 Å
Volume 108.0 Å³ per formula unit, formation energy -1310 kJ/mol

### Sr7CaCo2Fe6O24
Space group Cm (No. 8), 80 atoms in the conventional cell
Cell: a = 10.792 Å, b = 10.787 Å, c = 7.582 Å, β = 90.00 °
Sr ×4 at 0.5000 0.2498 0.9992; neighbours 12 O at 2.68–2.70 Å
Sr ×2 at 0.7499 0.0000 0.9992; neighbours 12 O at 2.69–2.71 Å
Sr ×4 at 0.5001 0.2498 0.5009; neighbours 12 O at 2.68–2.73 Å
Sr ×2 at 0.7499 0.0000 0.5008; neighbours 12 O at 2.68–2.72 Å
Sr ×2 at 0.2502 0.0000 0.5008; neighbours 12 O at 2.68–2.70 Å
Ca ×2 at 0.2498 0.0000 0.9982; neighbours 12 O at 2.64–2.70 Å
Fe ×2 at 0.0007 0.0000 0.2493; neighbours 6 O at 1.89–1.91 Å
Fe ×4 at 0.2501 0.7508 0.2493; neighbours 6 O at 1.88–1.91 Å
Fe ×2 at 0.0006 0.0000 0.7507; neighbours 6 O at 1.89 Å
Fe ×4 at 0.2500 0.7507 0.7508; neighbours 6 O at 1.84–1.92 Å
Co ×2 at 0.4994 0.0000 0.2491; neighbours 6 O at 1.91–1.99 Å
Co ×2 at 0.4994 0.0000 0.7507; neighbours 6 O at 1.81–1.98 Å
O ×2 at 0.0014 0.0000 0.0002; neighbours 2 Fe at 1.89 Å, 1 Ca at 2.68 Å, 3 Sr at 2.70–2.71 Å
O ×4 at 0.2494 0.7508 0.0011; neighbours 2 Fe at 1.88–1.90 Å, 1 Ca at 2.69 Å, 3 Sr at 2.69 Å
O ×2 at 0.4995 0.0000 0.9894; neighbours 2 Co at 1.81–1.97 Å, 3 Sr at 2.70 Å, 1 Ca at 2.70 Å
O ×2 at 0.0013 0.0000 0.4999; neighbours 2 Fe at 1.90 Å, 4 Sr at 2.69–2.71 Å
O ×4 at 0.2507 0.7518 0.4989; neighbours 2 Fe at 1.89–1.91 Å, 4 Sr at 2.68–2.72 Å
O ×2 at 0.4984 0.0000 0.5110; neighbours 2 Co at 1.82–1.99 Å, 4 Sr at 2.68–2.72 Å
O ×4 at 0.3756 0.3747 0.2500; neighbours 2 Fe at 1.91 Å, 4 Sr at 2.69 Å
O ×4 at 0.6252 0.1258 0.2509; neighbours 1 Fe at 1.91 Å, 1 Co at 1.92 Å, 4 Sr at 2.68–2.70 Å
O ×4 at 0.1260 0.1236 0.2470; neighbours 2 Fe at 1.90 Å, 1 Ca at 2.67 Å, 3 Sr at 2.69–2.72 Å
O ×4 at 0.3733 0.8759 0.2457; neighbours 1 Fe at 1.90 Å, 1 Co at 1.91 Å, 1 Ca at 2.66 Å, 3 Sr at 2.68–2.73 Å
O ×4 at 0.3762 0.3753 0.7500; neighbours 2 Fe at 1.90–1.92 Å, 4 Sr at 2.68 Å
O ×4 at 0.6290 0.1296 0.7492; neighbours 1 Fe at 1.85 Å, 1 Co at 1.98 Å, 4 Sr at 2.68–2.69 Å
O ×4 at 0.1253 0.1231 0.7532; neighbours 2 Fe at 1.89–1.91 Å, 1 Ca at 2.65 Å, 3 Sr at 2.68–2.71 Å
O ×4 at 0.3693 0.8725 0.7543; neighbours 1 Fe at 1.84 Å, 1 Co at 1.97 Å, 1 Ca at 2.64 Å, 3 Sr at 2.68–2.72 Å
Volume 441.3 Å³ per formula unit, formation energy -8340 kJ/mol